# Relaxed crystal structure (computed, ±0.03 eV per atom)

### Gd4Ga2O9
Space group P2_1/c (No. 14), 60 atoms in the conventional cell
Cell: a = 7.484 Å, b = 10.636 Å, c = 11.363 Å, β = 108.23 °
Gd ×4 at 0.0912 0.6317 0.9406; neighbours 7 O at 2.29–2.60 Å
Gd ×4 at 0.2244 0.4048 0.6984; neighbours 6 O at 2.23–2.39 Å
Gd ×4 at 0.2651 0.8851 0.7821; neighbours 7 O at 2.26–2.50 Å
Gd ×4 at 0.4160 0.1155 0.5906; neighbours 7 O at 2.29–2.69 Å
Ga ×4 at 0.0510 0.1719 0.8785; neighbours 4 O at 1.81–1.86 Å
Ga ×4 at 0.4148 0.6774 0.6125; neighbours 4 O at 1.82–1.86 Å
O ×4 at 0.0675 0.0041 0.8585; neighbours 1 Ga at 1.81 Å, 2 Gd at 2.31–2.33 Å
O ×4 at 0.0229 0.2582 0.7328; neighbours 1 Ga at 1.85 Å, 3 Gd at 2.29–2.50 Å
O ×4 at 0.1648 0.0017 0.6077; neighbours 4 Gd at 2.26–2.30 Å
O ×4 at 0.1800 0.7310 0.6151; neighbours 2 Ga at 1.86 Å, 2 Gd at 2.38–2.44 Å
O ×4 at 0.3110 0.4958 0.8954; neighbours 4 Gd at 2.34–2.42 Å
O ×4 at 0.3850 0.7621 0.9578; neighbours 1 Ga at 1.82 Å, 3 Gd at 2.32–2.56 Å
O ×4 at 0.1825 0.2636 0.5282; neighbours 1 Ga at 1.81 Å, 3 Gd at 2.29–2.60 Å
O ×4 at 0.4663 0.2713 0.7507; neighbours 1 Ga at 1.83 Å, 3 Gd at 2.23–2.47 Å
O ×4 at 0.5225 0.0213 0.8222; neighbours 1 Ga at 1.82 Å, 3 Gd at 2.34–2.69 Å
Volume 214.8 Å³ per formula unit, formation energy -49.75 eV per formula unit